Relaxed crystal structures (calculated, machine-learned potential, ±0.04 eV/atom)

Sr3Ca5Mn8O23
Space group P1 (No. 1), 39 atoms in the conventional cell
Cell: a = 7.504 Å, b = 7.510 Å, c = 7.562 Å, α = 89.96 °, β = 89.98 °, γ = 89.99 °
Sr ×1 at 0.2618 0.7498 0.7503; neighbours 11 O at 2.46–3.01 Å
Sr ×1 at 0.2480 0.7402 0.2496; neighbours 12 O at 2.48–3.15 Å
Sr ×1 at 0.7469 0.7509 0.7502; neighbours 11 O at 2.43–2.97 Å
Ca ×1 at 0.2718 0.2695 0.7500; neighbours 11 O at 2.37–2.99 Å
Ca ×1 at 0.2469 0.2442 0.2533; neighbours 12 O at 2.35–2.96 Å
Ca ×1 at 0.7389 0.7271 0.2506; neighbours 10 O at 2.41–3.03 Å
Ca ×1 at 0.7619 0.2676 0.7488; neighbours 11 O at 2.37–3.05 Å
Ca ×1 at 0.7241 0.2497 0.2519; neighbours 10 O at 2.36–2.79 Å
Mn ×1 at 0.9951 0.0082 0.0171; neighbours 5 O at 1.76–1.91 Å
Mn ×1 at 0.9973 0.0040 0.4918; neighbours 5 O at 1.89–1.93 Å
Mn ×1 at 0.0013 0.4934 0.9990; neighbours 6 O at 1.89–1.98 Å
Mn ×1 at 0.0015 0.4937 0.5019; neighbours 6 O at 1.89–1.95 Å
Mn ×1 at 0.5024 0.0018 0.9996; neighbours 6 O at 1.87–1.94 Å
Mn ×1 at 0.5026 0.0014 0.5020; neighbours 6 O at 1.88–1.94 Å
Mn ×1 at 0.5016 0.4955 0.0020; neighbours 6 O at 1.89–1.92 Å
Mn ×1 at 0.5016 0.4959 0.4990; neighbours 6 O at 1.89–1.92 Å
O ×1 at 0.9720 0.0566 0.2437; neighbours 2 Mn at 1.76–1.93 Å, 3 Ca at 2.36–3.03 Å, 1 Sr at 3.15 Å
O ×1 at 0.9807 0.5268 0.7501; neighbours 2 Mn at 1.90 Å, 2 Sr at 2.43–2.69 Å, 2 Ca at 2.55–2.92 Å
O ×1 at 0.0236 0.4635 0.2493; neighbours 2 Mn at 1.91–1.93 Å, 3 Ca at 2.35–2.91 Å, 1 Sr at 2.68 Å
O ×1 at 0.4700 0.0230 0.7503; neighbours 2 Mn at 1.90 Å, 2 Ca at 2.37–2.86 Å, 2 Sr at 2.58–2.91 Å
O ×1 at 0.5399 0.9797 0.2495; neighbours 2 Mn at 1.92–1.94 Å, 3 Ca at 2.41–2.96 Å, 1 Sr at 2.83 Å
O ×1 at 0.5215 0.4734 0.7504; neighbours 2 Mn at 1.92 Å, 2 Ca at 2.38–2.42 Å, 2 Sr at 2.68–2.85 Å
O ×1 at 0.4896 0.5157 0.2504; neighbours 2 Mn at 1.89 Å, 3 Ca at 2.45–2.73 Å, 1 Sr at 2.48 Å
O ×1 at 0.2447 0.9778 0.0128; neighbours 2 Mn at 1.89–1.94 Å, 2 Sr at 2.53–2.63 Å, 2 Ca at 2.70–2.96 Å
O ×1 at 0.2486 0.9763 0.4829; neighbours 2 Mn at 1.90–1.92 Å, 2 Sr at 2.50–2.64 Å, 2 Ca at 2.66–2.99 Å
O ×1 at 0.2512 0.5165 0.9799; neighbours 2 Mn at 1.89 Å, 2 Sr at 2.47–2.64 Å, 2 Ca at 2.55–2.91 Å
O ×1 at 0.2518 0.5186 0.5197; neighbours 2 Mn at 1.89 Å, 2 Sr at 2.46–2.63 Å, 2 Ca at 2.56–2.88 Å
O ×1 at 0.7545 0.0299 0.9561; neighbours 2 Mn at 1.87–1.93 Å, 2 Ca at 2.38–2.79 Å, 1 Sr at 2.61 Å
O ×1 at 0.7524 0.0318 0.5416; neighbours 2 Mn at 1.89–1.91 Å, 2 Ca at 2.37–2.74 Å, 1 Sr at 2.63 Å
O ×1 at 0.7521 0.4658 0.0224; neighbours 2 Mn at 1.89 Å, 3 Ca at 2.38–2.62 Å, 1 Sr at 2.97 Å
O ×1 at 0.7522 0.4648 0.4787; neighbours 2 Mn at 1.89 Å, 3 Ca at 2.37–2.62 Å, 1 Sr at 2.97 Å
O ×1 at 0.9717 0.7550 0.0205; neighbours 2 Mn at 1.91–1.98 Å, 1 Ca at 2.47 Å, 3 Sr at 2.65–2.99 Å
O ×1 at 0.9709 0.7509 0.4763; neighbours 2 Mn at 1.92–1.95 Å, 1 Ca at 2.45 Å, 3 Sr at 2.67–3.01 Å
O ×1 at 0.0274 0.2438 0.9464; neighbours 2 Mn at 1.86–1.93 Å, 3 Ca at 2.37–2.85 Å
O ×1 at 0.0312 0.2461 0.5495; neighbours 2 Mn at 1.89–1.91 Å, 3 Ca at 2.37–2.76 Å
O ×1 at 0.5233 0.7480 0.9869; neighbours 2 Mn at 1.91 Å, 3 Sr at 2.45–2.87 Å, 1 Ca at 2.57 Å
O ×1 at 0.5255 0.7479 0.5133; neighbours 2 Mn at 1.90 Å, 3 Sr at 2.44–2.89 Å, 1 Ca at 2.56 Å
O ×1 at 0.4711 0.2474 0.0299; neighbours 2 Mn at 1.87–1.89 Å, 4 Ca at 2.38–3.05 Å
O ×1 at 0.4707 0.2478 0.4723; neighbours 2 Mn at 1.88 Å, 4 Ca at 2.36–3.03 Å
Volume 426.2 Å³ per formula unit, formation energy -2.537 eV/atom

---

Rb2Pd3US6
Space group Fmmm (No. 69), 96 atoms in the conventional cell
Cell: a = 9.698 Å, b = 14.344 Å, c = 16.804 Å
Rb ×8 at 0.2500 0.2500 0.7500; neighbours 8 S at 3.24 Å
Rb ×8 at 0.5000 0.7954 0.0000; neighbours 10 S at 3.62–3.68 Å
U ×8 at 0.0000 0.0000 0.8323; neighbours 6 S at 2.71–2.74 Å
Pd ×16 at 0.3392 0.0000 0.8429; neighbours 4 S at 2.35 Å
Pd ×8 at 0.6764 0.0000 0.5000; neighbours 4 S at 2.34 Å
S ×32 at 0.1919 0.1125 0.8996; neighbours 2 Pd at 2.34–2.36 Å, 1 U at 2.71 Å, 3 Rb at 3.24–3.68 Å
S ×16 at 0.0000 0.1113 0.7001; neighbours 2 Pd at 2.35 Å, 1 U at 2.74 Å, 3 Rb at 3.25–3.62 Å
Volume 292.2 Å³ per formula unit, formation energy -1.116 eV/atom

---

Li3Fe2Si2O8
Space group P1 (No. 1), 15 atoms in the conventional cell
Cell: a = 4.915 Å, b = 5.212 Å, c = 6.623 Å, α = 91.39 °, β = 90.93 °, γ = 90.07 °
Li ×1 at 0.4917 0.1583 0.5102; neighbours 4 O at 1.90–2.21 Å
Li ×1 at 0.4922 0.6489 0.2933; neighbours 3 O at 1.86–1.99 Å
Li ×1 at 0.9937 0.8448 0.5081; neighbours 4 O at 1.88–2.11 Å
Fe ×1 at 0.4968 0.1852 0.9886; neighbours 4 O at 1.85–1.92 Å
Fe ×1 at 0.0142 0.7974 0.0018; neighbours 4 O at 1.89–2.06 Å
Si ×1 at 0.0033 0.3204 0.2605; neighbours 4 O at 1.57–1.67 Å
Si ×1 at 0.4861 0.6798 0.7360; neighbours 4 O at 1.60–1.70 Å
O ×1 at 0.1141 0.1761 0.4496; neighbours 1 Si at 1.57 Å, 2 Li at 1.88–1.90 Å
O ×1 at 0.1213 0.1762 0.0513; neighbours 1 Si at 1.67 Å, 2 Fe at 1.90–2.06 Å
O ×1 at 0.6666 0.3116 0.2317; neighbours 1 Si at 1.66 Å, 1 Fe at 1.90 Å, 2 Li at 1.99–2.21 Å
O ×1 at 0.5608 0.3774 0.7629; neighbours 1 Si at 1.63 Å, 1 Fe at 1.85 Å, 1 Li at 2.03 Å
O ×1 at 0.0975 0.6216 0.2501; neighbours 1 Si at 1.64 Å, 1 Fe at 1.94 Å, 2 Li at 1.96–2.11 Å
O ×1 at 0.1636 0.7298 0.7454; neighbours 1 Si at 1.61 Å, 1 Li at 1.88 Å, 1 Fe at 1.89 Å
O ×1 at 0.6066 0.8337 0.9482; neighbours 1 Si at 1.70 Å, 2 Fe at 1.92–2.04 Å
O ×1 at 0.6078 0.7998 0.5370; neighbours 1 Si at 1.60 Å, 3 Li at 1.86–1.97 Å
Volume 169.6 Å³ per formula unit, formation energy -2.437 eV/atom

---

Li2V18O39
Space group P1 (No. 1), 59 atoms in the conventional cell
Cell: a = 3.686 Å, b = 11.028 Å, c = 17.150 Å, α = 75.33 °, β = 89.84 °, γ = 80.42 °
Li ×1 at 0.7321 0.5381 0.3338; neighbours 5 O at 1.97–2.28 Å
Li ×1 at 0.2566 0.4870 0.6580; neighbours 5 O at 1.94–2.43 Å
V ×1 at 0.7952 0.4078 0.5490; neighbours 6 O at 1.62–2.64 Å
V ×1 at 0.6433 0.7207 0.6545; neighbours 6 O at 1.65–2.24 Å
V ×1 at 0.2005 0.5968 0.4474; neighbours 6 O at 1.62–2.62 Å
V ×1 at 0.1143 0.7633 0.2354; neighbours 6 O at 1.74–2.06 Å
V ×1 at 0.4460 0.1064 0.8969; neighbours 6 O at 1.87–2.00 Å
V ×1 at 0.3075 0.3832 0.9791; neighbours 6 O at 1.64–2.31 Å
V ×1 at 0.1125 0.8704 0.5270; neighbours 6 O at 1.75–2.03 Å, 1 V at 2.76 Å
V ×1 at 0.4070 0.1783 0.1773; neighbours 6 O at 1.64–2.28 Å
V ×1 at 0.8811 0.2410 0.7609; neighbours 6 O at 1.68–2.11 Å
V ×1 at 0.0273 0.9521 0.6920; neighbours 6 O at 1.65–2.33 Å
V ×1 at 0.5916 0.8195 0.8247; neighbours 6 O at 1.64–2.27 Å
V ×1 at 0.7430 0.5170 0.8492; neighbours 6 O at 1.65–2.35 Å
V ×1 at 0.9706 0.0469 0.3095; neighbours 6 O at 1.65–2.33 Å
V ×1 at 0.5488 0.8998 0.0965; neighbours 6 O at 1.67–2.11 Å
V ×1 at 0.3538 0.2803 0.3469; neighbours 6 O at 1.64–2.27 Å
V ×1 at 0.6916 0.6141 0.0225; neighbours 6 O at 1.64–2.31 Å
V ×1 at 0.8822 0.1298 0.4739; neighbours 6 O at 1.73–2.02 Å, 1 V at 2.76 Å
V ×1 at 0.2559 0.4807 0.1520; neighbours 6 O at 1.65–2.34 Å
O ×1 at 0.6267 0.7441 0.0545; neighbours 2 V at 1.64–2.00 Å
O ×1 at 0.1353 0.7277 0.4764; neighbours 2 V at 1.62–1.97 Å
O ×1 at 0.8030 0.3977 0.8060; neighbours 2 V at 1.65–2.04 Å
O ×1 at 0.0026 0.9879 0.4290; neighbours 3 V at 1.84–1.98 Å
O ×1 at 0.0623 0.8719 0.1249; neighbours 3 V at 1.91–1.96 Å
O ×1 at 0.9094 0.1727 0.2060; neighbours 3 V at 1.90–1.94 Å
O ×1 at 0.3912 0.2187 0.7865; neighbours 3 V at 1.89–1.97 Å
O ×1 at 0.7547 0.4842 0.1255; neighbours 3 V at 1.90–1.96 Å
O ×1 at 0.6073 0.7799 0.2149; neighbours 3 V at 1.87–2.11 Å
O ×1 at 0.5898 0.8412 0.5436; neighbours 3 V at 1.75–2.01 Å
O ×1 at 0.5274 0.9462 0.8601; neighbours 2 V at 1.64–2.00 Å
O ×1 at 0.8611 0.2750 0.5226; neighbours 2 V at 1.62–1.98 Å
O ×1 at 0.1675 0.6610 0.3316; neighbours 2 V at 1.74–1.93 Å, 2 Li at 2.26–2.28 Å
O ×1 at 0.0887 0.8261 0.7955; neighbours 3 V at 1.91–1.94 Å
O ×1 at 0.1201 0.7696 0.6442; neighbours 4 V at 1.91–2.33 Å
O ×1 at 0.2856 0.4167 0.3709; neighbours 2 V at 1.64–2.62 Å, 2 Li at 2.24–2.28 Å
O ×1 at 0.9581 0.0879 0.7180; neighbours 2 V at 1.65–1.99 Å
O ×1 at 0.9949 0.0118 0.5725; neighbours 3 V at 1.85–1.98 Å
O ×1 at 0.3437 0.3075 0.0940; neighbours 3 V at 1.73–2.34 Å
O ×1 at 0.8781 0.2288 0.3572; neighbours 4 V at 1.92–2.33 Å
O ×1 at 0.6778 0.6512 0.7688; neighbours 3 V at 1.73–2.27 Å
O ×1 at 0.4713 0.0516 0.1421; neighbours 2 V at 1.64–2.00 Å
O ×1 at 0.5552 0.8958 0.7006; neighbours 4 V at 1.94–2.24 Å
O ×1 at 0.4432 0.1023 0.3008; neighbours 4 V at 1.93–2.27 Å
O ×1 at 0.7796 0.4394 0.9691; neighbours 4 V at 1.94–2.31 Å
O ×1 at 0.5014 0.9956 0.0033; neighbours 2 V at 1.67–1.91 Å
O ×1 at 0.4074 0.1581 0.4584; neighbours 3 V at 1.73–2.03 Å
O ×1 at 0.3725 0.2530 0.9471; neighbours 2 V at 1.64–2.00 Å
O ×1 at 0.0400 0.9114 0.2832; neighbours 2 V at 1.65–1.98 Å
O ×1 at 0.3206 0.3472 0.2329; neighbours 3 V at 1.73–2.28 Å
O ×1 at 0.6553 0.6899 0.9077; neighbours 3 V at 1.73–2.35 Å
O ×1 at 0.2681 0.4624 0.5497; neighbours 3 V at 1.94–1.97 Å, 1 Li at 1.94 Å
O ×1 at 0.7112 0.5828 0.6309; neighbours 2 V at 1.65–2.64 Å, 2 Li at 2.10 Å
O ×1 at 0.8304 0.3382 0.6670; neighbours 2 V at 1.68–1.97 Å, 2 Li at 2.43 Å
O ×1 at 0.1954 0.6008 0.1943; neighbours 2 V at 1.65–2.06 Å
O ×1 at 0.7280 0.5414 0.4482; neighbours 3 V at 1.94–1.95 Å, 1 Li at 1.97 Å
O ×1 at 0.2445 0.5129 0.8756; neighbours 3 V at 1.90–1.96 Å
O ×1 at 0.2194 0.5579 0.0319; neighbours 4 V at 1.94–2.31 Å
O ×1 at 0.9382 0.1229 0.8797; neighbours 3 V at 1.87–2.11 Å
Volume 664.5 Å³ per formula unit, formation energy -2.446 eV/atom

Relaxed crystal structure (±0.03 eV/atom)

### Li3NbV4O8
Space group P1 (No. 1), 16 atoms in the conventional cell
Cell: a = 5.706 Å, b = 5.777 Å, c = 5.899 Å, α = 62.36 °, β = 62.07 °, γ = 60.42 °
Li ×1 at 0.9971 0.9939 0.5187; neighbours 6 O at 1.99–2.23 Å
Li ×1 at 0.0067 0.5104 0.4803; neighbours 6 O at 2.01–2.25 Å
Li ×1 at 0.4977 0.9986 0.4954; neighbours 6 O at 1.97–2.14 Å
Nb ×1 at 0.9835 0.4840 0.0029; neighbours 6 O at 2.06–2.17 Å, 3 V at 2.53–2.82 Å
V ×1 at 0.0039 0.0276 0.0008; neighbours 6 O at 2.01–2.18 Å, 1 Nb at 2.59 Å, 2 V at 2.62–2.70 Å
V ×1 at 0.5333 0.4911 0.0095; neighbours 6 O at 2.01–2.16 Å, 1 Nb at 2.53 Å, 3 V at 2.70–2.84 Å
V ×1 at 0.4778 0.0014 0.9942; neighbours 6 O at 2.02–2.10 Å, 2 V at 2.62–2.77 Å, 1 Nb at 2.82 Å
V ×1 at 0.5041 0.5054 0.4968; neighbours 6 O at 2.05–2.11 Å, 1 V at 2.84 Å
O ×1 at 0.2617 0.2588 0.2292; neighbours 2 V at 2.04–2.11 Å, 3 Li at 2.08–2.23 Å, 1 Nb at 2.08 Å
O ×1 at 0.7498 0.7613 0.2321; neighbours 2 Li at 2.07 Å, 1 Nb at 2.09 Å, 3 V at 2.10–2.18 Å
O ×1 at 0.7464 0.2220 0.2860; neighbours 2 Li at 1.97–1.99 Å, 3 V at 2.01–2.05 Å, 1 Nb at 2.11 Å
O ×1 at 0.7456 0.7541 0.7445; neighbours 2 V at 2.01–2.06 Å, 3 Li at 2.05–2.10 Å, 1 Nb at 2.06 Å
O ×1 at 0.2529 0.7451 0.2476; neighbours 2 Li at 2.01–2.15 Å, 4 V at 2.02–2.06 Å
O ×1 at 0.2543 0.2608 0.7250; neighbours 2 Li at 2.03 Å, 3 V at 2.05–2.07 Å, 1 Nb at 2.09 Å
O ×1 at 0.2482 0.7395 0.7703; neighbours 2 Li at 2.07–2.14 Å, 3 V at 2.11–2.16 Å, 1 Nb at 2.17 Å
O ×1 at 0.7371 0.2459 0.7668; neighbours 4 V at 2.03–2.10 Å, 2 Li at 2.07–2.25 Å
Volume 142.4 Å³ per formula unit, formation energy -2.405 eV/atom